Polymorphs of Mg14NiNbO16 (calculated, machine-learned potential, ±5 kcal/mol)

A) P4/mmm, 301.2 Å³ per formula unit, relative energy 0.0 kcal/mol
   Mg: 6 O at 2.02–2.16 Å
   Nb: 6 O at 2.11–2.20 Å
   Ni: 6 O at 2.11 Å
   O: 4 to 6 Mg at 2.02–2.16 Å, 0 to 2 Ni at 2.11 Å, 0 to 2 Nb at 2.11–2.20 Å
B) Pmmm, 301.3 Å³ per formula unit, relative energy 1.4 kcal/mol
   Mg: 6 O at 2.01–2.18 Å
   Nb: 6 O at 2.11–2.20 Å
   Ni: 6 O at 2.04–2.15 Å
   O: 4 to 6 Mg at 2.01–2.18 Å, 0 to 2 Ni at 2.04–2.15 Å, 0 to 2 Nb at 2.11–2.20 Å

Polymorphs of Mg14NiTiO16

1) P4/mmm, 296.7 Å³ per formula unit, energy above the lowest 8.1 kcal/mol; a = 8.407 Å, c = 4.198 Å
   Mg: 6 O at 2.05–2.14 Å
   Ti: 6 O at 2.10–2.15 Å
   Ni: 6 O at 2.10 Å
   O: 4 to 6 Mg at 2.05–2.14 Å, 0 to 2 Ni at 2.10 Å, 0 to 2 Ti at 2.10–2.15 Å

2) Pmmm, 298.4 Å³ per formula unit, energy above the lowest 0.0 kcal/mol; a = 4.180 Å, b = 8.373 Å, c = 8.526 Å
   Mg: 6 O at 2.03–2.21 Å
   Ti: 6 O at 1.92–2.11 Å
   Ni: 6 O at 2.09–2.34 Å
   O: 4 to 6 Mg at 2.03–2.21 Å, 0 to 2 Ni at 2.09–2.34 Å, 0 to 2 Ti at 1.92–2.11 Å

Polymorphs of Mg14SiBi (±7 meV/atom)

a) Amm2, 359.7 Å³ per formula unit, relative energy 21 meV/atom
   Mg: 8 to 12 Mg at 3.11–3.35 Å, 0 to 1 Si at 3.02–3.11 Å, 0 to 2 Bi at 3.13–3.21 Å
   Si: 8 Mg at 3.02–3.11 Å, 2 Bi at 3.24 Å
   Bi: 10 Mg at 3.13–3.21 Å, 2 Si at 3.24 Å

b) P-6m2, 355.0 Å³ per formula unit, relative energy 0 meV/atom
   Mg: 10 to 12 Mg at 3.07–3.26 Å, 0 to 2 Si at 3.06–3.15 Å, 0 to 2 Bi at 3.15–3.26 Å
   Si: 12 Mg at 3.06–3.15 Å
   Bi: 12 Mg at 3.15–3.26 Å

Polymorphs of Mg14SiC (±2 kcal/mol)

1) P1, 343.2 Å³ per formula unit, energy above the lowest 0.0 kcal/mol; a = 6.079 Å, b = 6.102 Å, c = 10.869 Å, α = 77.0 °, β = 84.0 °, γ = 60.9 °
   Mg: 9 to 11 Mg at 2.96–3.40 Å, 0 to 2 Si at 2.64–3.14 Å, 0 to 1 C at 2.16–2.20 Å
   Si: 9 Mg at 2.64–3.14 Å
   C: 6 Mg at 2.16–2.20 Å
2) Amm2, 328.8 Å³ per formula unit, energy above the lowest 13.4 kcal/mol; a = 8.711 Å, b = 7.563 Å, c = 9.982 Å
   Mg: 8 to 11 Mg at 2.81–3.43 Å, 0 to 1 C at 2.36–2.48 Å, 0 to 1 Si at 2.78–3.09 Å
   Si: 10 Mg at 2.78–3.09 Å
   C: 8 Mg at 2.36–2.48 Å